Relaxed crystal structures (computed, ±0.05 eV per atom)

### MgCu6OF11
Space group P1 (No. 1), 19 atoms in the conventional cell
Cell: a = 5.076 Å, b = 5.670 Å, c = 8.052 Å, α = 95.30 °, β = 93.70 °, γ = 97.22 °
Mg ×1 at 0.4575 0.5636 0.5711; neighbours 5 F at 1.90–2.14 Å, 1 O at 2.09 Å
Cu ×1 at 0.0338 0.0173 0.0067; neighbours 5 F at 1.90–2.30 Å
Cu ×1 at 0.5332 0.4803 0.0026; neighbours 1 O at 1.86 Å, 4 F at 1.89–2.36 Å
Cu ×1 at 0.0220 0.4900 0.7886; neighbours 1 O at 1.88 Å, 4 F at 1.93–2.07 Å
Cu ×1 at 0.3146 0.0812 0.7245; neighbours 1 O at 1.82 Å, 1 F at 1.84 Å
Cu ×1 at 0.4893 0.9007 0.3067; neighbours 4 F at 1.87–1.93 Å
Cu ×1 at 0.9745 0.3911 0.3282; neighbours 5 F at 1.91–2.19 Å
O ×1 at 0.3677 0.4017 0.7878; neighbours 3 Cu at 1.82–1.88 Å, 1 Mg at 2.09 Å
F ×1 at 0.8087 0.7242 0.9156; neighbours 3 Cu at 1.95–2.06 Å
F ×1 at 0.2015 0.7579 0.6911; neighbours 2 Cu at 1.84–1.93 Å, 1 Mg at 2.04 Å
F ×1 at 0.8362 0.2324 0.8957; neighbours 3 Cu at 1.92–2.36 Å
F ×1 at 0.6333 0.8810 0.5246; neighbours 1 Cu at 1.87 Å, 1 Mg at 1.99 Å
F ×1 at 0.7862 0.4358 0.5648; neighbours 1 Mg at 1.90 Å, 2 Cu at 2.07–2.19 Å
F ×1 at 0.2153 0.6801 0.3756; neighbours 2 Cu at 1.90 Å, 1 Mg at 2.14 Å
F ×1 at 0.2550 0.2656 0.4457; neighbours 1 Cu at 1.91 Å, 1 Mg at 2.01 Å
F ×1 at 0.7162 0.5557 0.2172; neighbours 2 Cu at 1.89–1.92 Å
F ×1 at 0.3055 0.8418 0.0869; neighbours 2 Cu at 1.91–1.93 Å
F ×1 at 0.7859 0.0884 0.2308; neighbours 3 Cu at 1.90–2.30 Å
F ×1 at 0.2495 0.2988 0.1061; neighbours 2 Cu at 1.90–1.94 Å
Volume 228.2 Å³ per formula unit, formation energy -36.22 eV per formula unit

---

### RbTmW2O8
Space group P-3m1 (No. 164), 12 atoms in the conventional cell
Cell: a = 5.939 Å, c = 7.572 Å
Rb ×1 at 0.0000 0.0000 0.0000; neighbours 12 O at 2.98–3.43 Å
Tm ×1 at 0.0000 0.0000 0.5000; neighbours 6 O at 2.21 Å
W ×2 at 0.3333 0.6667 0.2433; neighbours 4 O at 1.74–1.79 Å
O ×6 at 0.1687 0.8313 0.3192; neighbours 1 W at 1.79 Å, 1 Tm at 2.21 Å, 1 Rb at 2.98 Å
O ×2 at 0.3333 0.6667 0.0139; neighbours 1 W at 1.74 Å, 3 Rb at 3.43 Å
Volume 231.3 Å³ per formula unit, formation energy -31.90 eV per formula unit
Same arrangement of atoms: CsLuMo2O8, RbScMo2O8, RbPrW2O8, RbYbW2O8

---

### InHO2
Space group P2_13 (No. 198), 16 atoms in the conventional cell
Cell: a = 5.307 Å
In ×4 at 0.4885 0.9885 0.5115; neighbours 6 O at 2.13–2.24 Å
H ×4 at 0.0275 0.5275 0.9725; neighbours 1 O at 1.02 Å
O ×4 at 0.1385 0.6385 0.8615; neighbours 1 H at 1.02 Å, 3 In at 2.24 Å
O ×4 at 0.8630 0.3630 0.1370; neighbours 3 In at 2.13 Å
Volume 37.4 Å³ per formula unit, formation energy -6.42 eV per formula unit

---

### CaSnSi2O6
Space group Pbca (No. 61), 80 atoms in the conventional cell
Cell: a = 5.453 Å, b = 20.492 Å, c = 9.263 Å
Ca ×8 at 0.1255 0.1246 0.1450; neighbours 6 O at 2.26–2.47 Å
Si ×8 at 0.9977 0.7410 0.6569; neighbours 4 O at 1.60–1.65 Å
Si ×8 at 0.2389 0.0093 0.8423; neighbours 4 O at 1.60–1.65 Å
Sn ×8 at 0.8746 0.6246 0.9438; neighbours 5 O at 2.20–2.93 Å
O ×8 at 0.4709 0.1946 0.5197; neighbours 1 Si at 1.60 Å, 1 Ca at 2.26 Å, 1 Sn at 2.39 Å
O ×8 at 0.7801 0.4448 0.0208; neighbours 1 Si at 1.60 Å, 1 Ca at 2.26 Å, 1 Sn at 2.38 Å
O ×8 at 0.2406 0.5698 0.3672; neighbours 1 Si at 1.64 Å, 1 Sn at 2.20 Å, 2 Ca at 2.29–2.46 Å
O ×8 at 0.4664 0.4763 0.2286; neighbours 2 Si at 1.65 Å
O ×8 at 0.4914 0.3201 0.6321; neighbours 1 Si at 1.64 Å, 1 Sn at 2.20 Å, 2 Ca at 2.30–2.47 Å
O ×8 at 0.7656 0.2261 0.7365; neighbours 2 Si at 1.64 Å, 1 Sn at 2.93 Å
Volume 129.4 Å³ per formula unit, formation energy -28.70 eV per formula unit